Polymorphs of KSrTbBiO6 (calculated, from a machine-learned potential, ±1.5 kcal/mol)

a) F-43m, 145.9 Å³ per formula unit, energy above the lowest 7.2 kcal/mol; a = 8.356 Å
   K (0.000, 0.000, 0.000): 12 O at 2.95 Å
   Sr (0.500, 0.500, 0.500): 12 O at 2.95 Å
   Tb (0.750, 0.250, 0.250): 6 O at 2.12 Å
   Bi (0.750, 0.250, 0.750): 6 O at 2.06 Å
   O (0.750, 0.250, 0.503): 1 Bi at 2.06 Å, 1 Tb at 2.12 Å, 2 K at 2.95 Å, 2 Sr at 2.95 Å
b) P4_2/nnm, 144.1 Å³ per formula unit, energy above the lowest 0.0 kcal/mol; a = 8.357 Å, c = 8.256 Å; origin choice 2
   K (0.750, 0.750, 0.250): 12 O at 2.82–3.18 Å
   Sr (0.750, 0.250, 0.750): 12 O at 2.56–3.07 Å
   Sr (0.250, 0.750, 0.750): 12 O at 2.70–3.35 Å
   Tb (0.000, 0.500, 0.500): 6 O at 2.13 Å
   Bi (0.500, 0.000, 0.000): 6 O at 2.07 Å
   O (0.967, 0.467, 0.754): 1 Bi at 2.07 Å, 1 Tb at 2.13 Å, 2 Sr at 2.56–3.35 Å, 2 K at 2.98 Å
   O (0.010, 0.753, 0.532): 1 Bi at 2.08 Å, 1 Tb at 2.13 Å, 2 Sr at 2.70–3.07 Å, 2 K at 2.82–3.18 Å

Polymorphs of Sr2TbBiO6

A) Fm-3m, 152.6 Å³ per formula unit, energy above the lowest 15.5 kcal/mol; a = 8.482 Å
   Sr (0.250, 0.750, 0.750): 12 O at 3.00 Å
   Tb (0.500, 0.500, 0.500): 6 O at 2.19 Å
   Bi (0.500, 0.500, 0.000): 6 O at 2.05 Å
   O (0.242, 0.000, 0.000): 1 Bi at 2.05 Å, 1 Tb at 2.19 Å, 4 Sr at 3.00 Å

B) Pn-3, 149.3 Å³ per formula unit, energy above the lowest 0.0 kcal/mol; a = 8.420 Å; origin choice 2
   Sr (0.250, 0.250, 0.250): 12 O at 2.97 Å
   Sr (0.750, 0.750, 0.250): 8 O at 2.52–3.06 Å
   Tb (0.000, 0.000, 0.000): 6 O at 2.23 Å
   Bi (0.500, 0.500, 0.500): 6 O at 2.08 Å
   O (0.965, 0.042, 0.260): 1 Bi at 2.08 Å, 1 Tb at 2.23 Å, 3 Sr at 2.52–3.06 Å

Tb5J2Bi, J = Ni, Pd and Pt, space group I4/mcm (No. 140) (±0.05 eV/atom)

- Tb5Ni2Bi: a 7.687 Å, c 13.319 Å, volume per formula unit 196.7 Å³, formation energy from the elements -0.523 eV/atom
- Tb5Pd2Bi: a 7.809 Å, c 13.428 Å, volume per formula unit 204.7 Å³, formation energy from the elements -0.767 eV/atom
- Tb5Pt2Bi: a 7.818 Å, c 13.424 Å, volume per formula unit 205.1 Å³, formation energy from the elements -0.974 eV/atom

Polymorphs of Tb5Bi3 (±7 meV/atom)

a) Pnma, 229.2 Å³ per formula unit, relative energy 3 meV/atom
   Tb: 5 Bi at 3.10–3.32 Å, 12 Tb at 3.48–4.75 Å
   Tb: 5 Bi at 3.07–3.45 Å, 10 Tb at 3.33–4.68 Å
   Tb: 5 Bi at 3.16–3.21 Å, 10 Tb at 3.33–4.76 Å
   Tb: 6 Bi at 3.08–3.39 Å, 12 Tb at 3.46–4.75 Å
   Bi: 8 Tb at 3.07–3.34 Å
   Bi: 9 Tb at 3.18–3.45 Å
b) P6_3/mcm, 225.9 Å³ per formula unit, relative energy 0 meV/atom
   Tb: 8 Tb at 3.16–3.85 Å, 6 Bi at 3.22 Å
   Tb: 5 Bi at 3.09–3.43 Å, 10 Tb at 3.83–3.86 Å
   Bi: 9 Tb at 3.09–3.43 Å
c) Pnma, 229.9 Å³ per formula unit, relative energy 9 meV/atom
   Tb: 5 Bi at 3.05–3.53 Å, 10 Tb at 3.33–4.56 Å
   Tb: 6 Bi at 3.10–3.42 Å, 12 Tb at 3.51–4.74 Å
   Tb: 5 Bi at 3.12–3.21 Å, 10 Tb at 3.33–4.75 Å
   Tb: 5 Bi at 3.06–3.35 Å, 12 Tb at 3.46–4.74 Å
   Bi: 8 Tb at 3.05–3.42 Å
   Bi: 9 Tb at 3.19–3.53 Å

Lowest-energy products of mixtures of solids, 0 K

TbBr3 + Tc: no products of lower energy found

Li2O + Yb2O3 ⟶ 2 LiYbO2
Formation energies (kcal/mol): Li2O -144; Yb2O3 -427; LiYbO2 -286.
ΔE = 2×(-286) − 1×(-144) − 1×(-427) = -1 ± 3 kcal/mol

YbF3 + XeF2: no products of lower energy found

Tl2O3 + U ⟶ Tl + TlUO3
Formation energies (kcal/mol): Tl2O3 -98; U 0; Tl 0; TlUO3 -311.
ΔE = 1×(0) + 1×(-311) − 1×(-98) − 1×(0) = -213 ± 3 kcal/mol

TbBr3 + RhBr3: no products of lower energy found
YBr3 + TmBr3: no products of lower energy found
ThI4 + BI3: no products of lower energy found
Na2S + HfS2: no products of lower energy found
Co2S3 + 2 Sm = 2 Co + Sm2S3   -216 ± 6 kcal/mol
HgBr2 + AcBr3: no products of lower energy found
Li2Se + Lu2Se3: no products of lower energy found
AlCl3 + BCl3: no products of lower energy found
PrCl3 + NdCl3: no products of lower energy found
ErCl3 + CeCl3: no products of lower energy found

Bond lengths by coordination number

| bond | neighbours | average length, median (Å) | average length, middle 80% (Å) | crystals | example |
| --- | --- | --- | --- | --- | --- |
| Tb–Br | 3 | 2.96 | 2.90–2.97 | 4 | Tb5IrBr9 |
| Tb–Br | 5 | 2.94 | 2.91–2.97 | 11 | Tb5RhBr9 |
| Tb–Br | 6 | 2.82 | 2.80–2.85 | 9 | Cs3Tb2Br9 |

Lowest-energy products of mixtures of solids, 0 K

TbBr3 + OsBr4: no products of lower energy found
ThBr4 + NaBr: no products of lower energy found
Tm2S3 + 2 La = Tm + LaS + LaTmS2   -2.23 ± 0.2 eV
CaBr2 + Zr: no products of lower energy found
ThSe2 + Tm2Se3: no products of lower energy found
3 IrSe2 + 4 Ti = TiIr3 + 3 TiSe2   -10.37 ± 0.5 eV
Tl2Te + K2Te: no products of lower energy found
GeI2 + SiI4: no products of lower energy found
5 WO2 + 2 Cr2O3 = W + 4 CrWO4   -0.19 ± 0.5 eV
YN + DyN: no products of lower energy found